# Crystal structure (calculated, ±0.03 eV per atom)

### ZnCoGe2O6
Space group P2_1/c (No. 14), 40 atoms in the conventional cell
Cell: a = 9.612 Å, b = 9.053 Å, c = 5.383 Å, β = 103.09 °
Zn ×4 at 0.2441 0.5019 0.4567
Co ×4 at 0.2471 0.3445 0.9643
Ge ×4 at 0.0584 0.6630 0.8235
Ge ×4 at 0.4542 0.6580 0.2505
O ×4 at 0.3811 0.7164 0.5079
O ×4 at 0.1125 0.6830 0.1611
O ×4 at 0.3755 0.0132 0.7103
O ×4 at 0.1396 0.9898 0.2318
O ×4 at 0.8722 0.6646 0.7535
O ×4 at 0.6389 0.6643 0.3173
Volume 114.1 Å³ per formula unit, formation energy -18.28 eV per formula unit